Reaction energies between solids at 0 K (calculated, machine-learned potential)

2 SrSe + HfS2 = 2 SrS + HfSe2
Formation energies (eV): SrSe -4.76; HfS2 -5.34; SrS -4.97; HfSe2 -4.61.
ΔE = 2×(-4.97) + 1×(-4.61) − 2×(-4.76) − 1×(-5.34) = 0.31 ± 0.2 eV

3 K2Te + 2 GdBr3 = 6 KBr + Gd2Te3
Formation energies (eV): K2Te -3.557; GdBr3 -8.402; KBr -4.010; Gd2Te3 -8.194.
ΔE = 6×(-4.010) + 1×(-8.194) − 3×(-3.557) − 2×(-8.402) ≈ -4.78 ± 0.5 eV

6 KCl + Al2S3 = 3 K2S + 2 AlCl3
Formation energies (eV): KCl -4.53; Al2S3 -6.61; K2S -3.76; AlCl3 -7.37.
ΔE = 3×(-3.76) + 2×(-7.37) − 6×(-4.53) − 1×(-6.61) = 7.77 ± 0.4 eV


Lowest-energy products of mixtures of solids, 0 K

TiSe2 + ReSe2: no products of lower energy found
BiBr3 + KBr: no products of lower energy found


Polymorphs of Ti45Se16 (±40 kJ/mol)

A) C2/m, 1001.5 Å³ per formula unit, energy above the lowest 1.9 kJ/mol
   Ti: 0 to 5 Se at 2.52–2.92 Å, 0 to 14 Ti at 2.70–3.44 Å
   Se: 7 to 9 Ti at 2.52–2.92 Å
B) Cm, 1001.4 Å³ per formula unit, energy above the lowest 0.0 kJ/mol
   Ti: 0 to 5 Se at 2.52–2.92 Å, 0 to 14 Ti at 2.69–3.44 Å
   Se: 7 to 9 Ti at 2.52–2.92 Å